# Bond lengths by coordination number (calculated, from a machine-learned potential)

| bond | neighbours | average length, median (Å) | average length, middle 80% (Å) | crystals | example |
| --- | --- | --- | --- | --- | --- |
| P–S | 4 | 2.04 | 2.03–2.06 | 282 | KBaPS4 |
| As–S | 4 | 2.16 | 2.15–2.22 | 35 | K3AsS4 |
| Sb–S | 4 | 2.56 | 2.33–2.65 | 85 | Cu8FeSb3N6S13 |
| Bi–S | 4 | 2.80 | 2.66–3.29 | 15 | Li5BiS4 |